# Relaxed crystal structures (calculated, from a machine-learned potential, ±0.05 eV per atom)

### BeOsO3
Space group Pm (No. 6), 5 atoms in the conventional cell
Cell: a = 4.022 Å, b = 2.971 Å, c = 4.656 Å, β = 112.72 °
Be ×1 at 0.4587 0.5000 0.5437; neighbours 4 O at 1.58–1.75 Å
Os ×1 at 0.8624 0.0000 0.2063; neighbours 6 O at 1.98–2.13 Å
O ×1 at 0.7069 0.5000 0.9030; neighbours 1 Be at 1.58 Å, 2 Os at 1.98 Å
O ×1 at 0.4310 0.0000 0.3362; neighbours 2 Be at 1.75 Å, 2 Os at 2.05–2.13 Å
O ×1 at 0.0411 0.5000 0.5109; neighbours 1 Be at 1.63 Å, 2 Os at 1.99 Å
Volume 51.3 Å³ per formula unit, formation energy -7.34 eV per formula unit

### ZnW2O4
Space group Pbcm (No. 57), 28 atoms in the conventional cell
Cell: a = 3.328 Å, b = 8.693 Å, c = 10.209 Å
Zn ×4 at 0.0612 0.8429 0.7500; neighbours 4 O at 1.99 Å
W ×8 at 0.6510 0.6167 0.9401; neighbours 6 O at 2.07–2.15 Å, 2 W at 2.57–2.62 Å
O ×8 at 0.1474 0.4891 0.6160; neighbours 1 Zn at 1.99 Å, 3 W at 2.07–2.13 Å
O ×4 at 0.1450 0.7500 0.5000; neighbours 4 W at 2.10–2.13 Å
O ×4 at 0.5595 0.7839 0.2500; neighbours 2 Zn at 1.99 Å, 2 W at 2.15 Å
Volume 73.8 Å³ per formula unit, formation energy -10.31 eV per formula unit

### PrRu4Sn6
Space group I-42m (No. 121), 22 atoms in the conventional cell
Cell: a = 6.852 Å, c = 9.735 Å
Pr ×2 at 0.0000 0.0000 0.0000; neighbours 4 Ru at 3.28 Å, 12 Sn at 3.35–3.70 Å
Sn ×8 at 0.1786 0.8214 0.2952; neighbours 4 Ru at 2.56–2.76 Å, 3 Sn at 3.21–3.46 Å, 2 Pr at 3.35–3.70 Å
Sn ×4 at 0.5000 0.0000 0.0000; neighbours 4 Ru at 2.65 Å, 4 Sn at 3.21 Å, 2 Pr at 3.43 Å
Ru ×8 at 0.3293 0.6707 0.0789; neighbours 6 Sn at 2.56–2.76 Å, 3 Ru at 2.80–3.31 Å, 1 Pr at 3.28 Å
Volume 228.5 Å³ per formula unit, formation energy -4.58 eV per formula unit
Same arrangement of atoms: GdRu4Sn6

### ErMn2O3
Space group Pbam (No. 55), 24 atoms in the conventional cell
Cell: a = 6.338 Å, b = 9.064 Å, c = 5.850 Å
Er ×4 at 0.8868 0.8306 0.0000; neighbours 6 O at 2.22–2.29 Å
Mn ×4 at 0.5000 0.0000 0.7343; neighbours 2 O at 1.90 Å, 1 Mn at 2.74 Å
Mn ×4 at 0.6116 0.6474 0.5000; neighbours 4 O at 2.09–2.12 Å
O ×8 at 0.6002 0.8029 0.7646; neighbours 2 Mn at 1.90–2.09 Å, 2 Er at 2.28 Å
O ×4 at 0.5000 0.5000 0.7548; neighbours 2 Mn at 2.12 Å, 2 Er at 2.22 Å
Volume 84.0 Å³ per formula unit, formation energy -14.41 eV per formula unit